## Crystal structures (computed, machine-learned potential, ±0.05 eV per atom)

LiH2NO3
Space group P2_1/c (No. 14), 28 atoms in the conventional cell
Cell: a = 3.272 Å, b = 14.177 Å, c = 6.359 Å, β = 106.28 °
Li ×4 at 0.8573 0.3334 0.6336; neighbours 5 O at 1.98–2.17 Å
H ×4 at 0.6026 0.9594 0.7662; neighbours 1 O at 0.98 Å
H ×4 at 0.4680 0.8830 0.5795; neighbours 1 O at 0.98 Å
N ×4 at 0.2691 0.8604 0.2770; neighbours 2 O at 1.25 Å
O ×4 at 0.1412 0.7826 0.1874; neighbours 1 N at 1.26 Å, 2 Li at 2.00–2.17 Å
O ×4 at 0.3134 0.9229 0.1469; neighbours 1 N at 1.25 Å, 1 Li at 2.13 Å
O ×4 at 0.5783 0.8914 0.7379; neighbours 2 H at 0.98 Å, 2 Li at 1.98–2.01 Å
Volume 70.8 Å³ per formula unit, formation energy -7.44 eV per formula unit

BaMg6TiO8
Space group P1 (No. 1), 16 atoms in the conventional cell
Cell: a = 4.167 Å, b = 4.169 Å, c = 12.137 Å, α = 90.18 °, β = 90.45 °, γ = 90.00 °
Ba ×1 at 0.0084 0.0033 0.5031; neighbours 4 O at 2.54 Å
Mg ×1 at 0.4979 0.4992 0.0300; neighbours 6 O at 2.08–2.11 Å
Mg ×1 at 0.5055 0.5022 0.3737; neighbours 5 O at 2.06–2.09 Å
Mg ×1 at 0.0021 0.5008 0.2183; neighbours 6 O at 2.01–2.31 Å
Mg ×1 at 0.9936 0.4976 0.8467; neighbours 5 O at 2.09–2.20 Å
Mg ×1 at 0.5022 0.0008 0.2183; neighbours 6 O at 2.00–2.31 Å
Mg ×1 at 0.4938 0.9975 0.8463; neighbours 5 O at 2.09–2.20 Å
Ti ×1 at 0.9979 0.9992 0.0301; neighbours 6 O at 1.91–2.08 Å
O ×1 at 0.0014 0.0006 0.1875; neighbours 1 Ti at 1.91 Å, 4 Mg at 2.12 Å
O ×1 at 0.9942 0.9977 0.8628; neighbours 1 Ti at 2.03 Å, 4 Mg at 2.09 Å
O ×1 at 0.5018 0.5007 0.2041; neighbours 6 Mg at 2.06–2.11 Å
O ×1 at 0.4939 0.4976 0.8567; neighbours 5 Mg at 2.09–2.10 Å
O ×1 at 0.9979 0.4992 0.0277; neighbours 4 Mg at 2.08–2.31 Å, 2 Ti at 2.08 Å
O ×1 at 0.0058 0.5022 0.3835; neighbours 3 Mg at 2.01–2.09 Å, 2 Ba at 2.54 Å
O ×1 at 0.4979 0.9992 0.0277; neighbours 2 Ti at 2.08 Å, 4 Mg at 2.08–2.31 Å
O ×1 at 0.5057 0.0023 0.3835; neighbours 3 Mg at 2.00–2.09 Å, 2 Ba at 2.54 Å
Volume 210.8 Å³ per formula unit, formation energy -45.72 eV per formula unit

Na2Mo2Se2O11
Space group C2/c (No. 15), 68 atoms in the conventional cell
Cell: a = 16.555 Å, b = 6.398 Å, c = 9.355 Å, β = 114.86 °
Na ×4 at 0.2500 0.2500 0.5000; neighbours 8 O at 2.39–2.92 Å
Na ×4 at 0.5000 0.2532 0.7500; neighbours 7 O at 2.38–2.43 Å
Mo ×8 at 0.1020 0.7212 0.2261; neighbours 6 O at 1.70–2.28 Å
Se ×8 at 0.1689 0.2461 0.1114; neighbours 3 O at 1.69–1.73 Å
O ×8 at 0.0564 0.7706 0.0289; neighbours 1 Mo at 1.70 Å, 1 Na at 2.38 Å
O ×8 at 0.1077 0.9642 0.3092; neighbours 1 Mo at 1.72 Å, 2 Na at 2.43–2.92 Å
O ×4 at 0.0000 0.6201 0.2500; neighbours 2 Mo at 1.91 Å, 1 Na at 2.39 Å
O ×8 at 0.2737 0.2469 0.2652; neighbours 1 Se at 1.73 Å, 1 Mo at 2.03 Å, 1 Na at 2.39 Å
O ×8 at 0.1209 0.3949 0.2032; neighbours 1 Se at 1.69 Å, 1 Mo at 2.13 Å, 2 Na at 2.41–2.85 Å
O ×8 at 0.1783 0.4037 0.9748; neighbours 1 Se at 1.69 Å, 1 Mo at 2.28 Å, 1 Na at 2.48 Å
Volume 224.8 Å³ per formula unit, formation energy -29.06 eV per formula unit

Na2CuPrCl6
Space group Fm-3m (No. 225), 40 atoms in the conventional cell
Cell: a = 10.356 Å
Na ×8 at 0.7500 0.7500 0.7500
Pr ×4 at 0.5000 0.0000 0.5000; neighbours 6 Cl at 2.68 Å
Cu ×4 at 0.5000 0.5000 0.5000; neighbours 6 Cl at 2.49 Å
Cl ×24 at 0.2592 0.5000 0.5000; neighbours 1 Cu at 2.49 Å, 1 Pr at 2.68 Å
Volume 277.7 Å³ per formula unit, formation energy -18.46 eV per formula unit
Same arrangement of atoms: Na2HgMnF6, Na2TlAgF6

BaUSi2O8
Space group Cmcm (No. 63), 48 atoms in the conventional cell
Cell: a = 5.668 Å, b = 16.272 Å, c = 7.621 Å
Ba ×4 at 0.5000 0.7894 0.7500; neighbours 13 O at 2.89–3.60 Å
U ×4 at 0.0000 0.6216 0.7500; neighbours 6 O at 1.81–2.25 Å
Si ×8 at 0.5000 0.5963 0.0408; neighbours 4 O at 1.60–1.61 Å
O ×16 at 0.7311 0.6413 0.5368; neighbours 1 Si at 1.61 Å, 1 U at 2.25 Å, 2 Ba at 2.89–3.19 Å
O ×4 at 0.5000 0.9895 0.2500; neighbours 1 U at 1.81 Å, 1 Ba at 3.60 Å
O ×4 at 0.0000 0.7337 0.7500; neighbours 1 U at 1.82 Å, 2 Ba at 2.98 Å
O ×4 at 0.0000 0.8930 0.7500; neighbours 2 Si at 1.60 Å, 2 Ba at 3.30 Å
O ×4 at 0.0000 0.0000 0.5000; neighbours 2 Si at 1.60 Å
Volume 175.7 Å³ per formula unit, formation energy -39.97 eV per formula unit

BeMoRu2
Space group Fm-3m (No. 225), 16 atoms in the conventional cell
Cell: a = 5.916 Å
Be ×4 at 0.5000 0.5000 0.0000; neighbours 8 Ru at 2.56 Å, 6 Mo at 2.96 Å
Mo ×4 at 0.0000 0.5000 0.0000; neighbours 8 Ru at 2.56 Å, 6 Be at 2.96 Å
Ru ×8 at 0.7500 0.2500 0.7500; neighbours 4 Mo at 2.56 Å, 4 Be at 2.56 Å, 6 Ru at 2.96 Å
Volume 51.8 Å³ per formula unit, formation energy -0.48 eV per formula unit
Same arrangement of atoms: LiSc2Ir, Pd2AuCd, MgScIr2, LiMnIr2


## Crystal structure (±0.6 kJ/mol per atom)

O2
Space group P4/mmm (No. 123), 1 atoms in the conventional cell
Cell: a = 2.939 Å, c = 1.536 Å
O ×1; neighbours 2 O at 1.54 Å
Volume 26.5 Å³ per formula unit, formation energy 322 kJ/mol